# NaCaAsO4 polymorphs (calculated, ±1.1 kcal/mol)

A) Cmcm, 94.8 Å³ per formula unit, energy above the lowest 3.4 kcal/mol; a = 5.812 Å, b = 9.180 Å, c = 7.106 Å
   Na (0.500, 0.180, 0.250): 6 O at 2.29–3.00 Å
   Ca (0.000, 0.000, 0.000): 6 O at 2.29–2.38 Å
   As (0.500, 0.849, 0.250): 4 O at 1.66–1.70 Å
   O (0.500, 0.746, 0.058): 1 As at 1.66 Å, 1 Na at 2.29 Å, 1 Ca at 2.29 Å
   O (0.734, 0.961, 0.250): 1 As at 1.70 Å, 2 Ca at 2.38 Å, 2 Na at 2.43–3.00 Å
B) Pnma, 98.8 Å³ per formula unit, energy above the lowest 0.0 kcal/mol; a = 11.450 Å, b = 6.627 Å, c = 5.207 Å
   Na (0.500, 0.500, 0.500): 6 O at 2.37–2.48 Å
   Ca (0.720, 0.250, 0.007): 6 O at 2.30–2.43 Å
   As (0.403, 0.250, 0.931): 4 O at 1.67–1.70 Å
   O (0.539, 0.250, 0.814): 1 As at 1.68 Å, 1 Ca at 2.30 Å, 2 Na at 2.37 Å
   O (0.397, 0.250, 0.251): 1 As at 1.67 Å, 1 Ca at 2.38 Å, 2 Na at 2.41 Å
   O (0.333, 0.051, 0.795): 1 As at 1.70 Å, 2 Ca at 2.32–2.43 Å, 1 Na at 2.48 Å